Relaxed crystal structures (calculated, machine-learned potential, ±0.05 eV/atom)

### Dy5In3
Space group I4/mcm (No. 140), 32 atoms in the conventional cell
Cell: a = 12.144 Å, c = 5.933 Å
Dy ×16 at 0.0822 0.2200 0.5000; neighbours 6 In at 3.19–3.43 Å, 9 Dy at 3.40–4.03 Å
Dy ×4 at 0.0000 0.5000 0.2500; neighbours 10 Dy at 2.97–3.84 Å, 4 In at 3.15 Å
In ×8 at 0.8383 0.3383 0.5000; neighbours 10 Dy at 3.15–3.43 Å
In ×4 at 0.0000 0.0000 0.7500; neighbours 2 In at 2.97 Å, 8 Dy at 3.21 Å
Volume 218.7 Å³ per formula unit, formation energy -0.517 eV/atom
Same arrangement of atoms: Pu5Pb3, Ta5Si3, La5Sn3, V5As3

### ThSO
Space group P4/nmm (No. 129), 6 atoms in the conventional cell, origin choice 2
Cell: a = 3.942 Å, c = 6.740 Å
Th ×2 at 0.2500 0.2500 0.7994; neighbours 4 O at 2.39 Å, 6 S at 2.95–3.79 Å
S ×2 at 0.7500 0.7500 0.6381; neighbours 6 Th at 2.95–3.79 Å
O ×2 at 0.7500 0.2500 0.0000; neighbours 4 Th at 2.39 Å
Volume 52.4 Å³ per formula unit, formation energy -3.403 eV/atom
Same arrangement of atoms: SrBrF, EuClO, GdClO